Pd3E (P6_3/mmc), E = Zn, Cd and Hg (computed, ±1.2 kcal/mol per atom)

compound,a (Å),c (Å),volume per formula unit (Å³),E–Pd distance (Å),formation energy from the elements (kcal/mol)
Pd3Zn,5.452,4.433,57.1,2.71,-33
Pd3Cd,5.584,4.571,61.7,2.79,-28
Pd3Hg,5.593,4.604,62.4,2.80,-20

XPd3 (P6_3/mmc), X = Ti, Zr and Hf

{"compound": "TiPd3", "a (Å)": "5.473", "c (Å)": "8.930", "volume per formula unit (Å³)": "57.9", "formation energy from the elements (kcal/mol)": "−63"}
{"compound": "ZrPd3", "a (Å)": "5.595", "c (Å)": "9.197", "volume per formula unit (Å³)": "62.3", "formation energy from the elements (kcal/mol)": "−82"}
{"compound": "HfPd3", "a (Å)": "5.575", "c (Å)": "9.151", "volume per formula unit (Å³)": "61.6", "formation energy from the elements (kcal/mol)": "−86"}

Crystal structures (±5 kJ/mol per atom)

YPdZn
Space group P-62m (No. 189), 9 atoms in the conventional cell
Cell: a = 7.244 Å, c = 3.823 Å
Y ×3 at 0.5948 0.5948 0.0000
Zn ×3 at 0.2512 0.2512 0.5000
Pd ×1 at 0.0000 0.0000 0.0000
Pd ×2 at 0.3333 0.6667 0.5000
Volume 57.9 Å³ per formula unit, formation energy -221 kJ/mol

---

YPdZn
Space group Pnma (No. 62), 12 atoms in the conventional cell
Cell: a = 6.982 Å, b = 4.071 Å, c = 8.113 Å
Y ×4 at 0.0474 0.2500 0.3108
Zn ×4 at 0.6351 0.2500 0.5652
Pd ×4 at 0.2507 0.2500 0.6184
Volume 57.7 Å³ per formula unit, formation energy -224 kJ/mol

---

YPdZn2
Space group Fm-3m (No. 225), 16 atoms in the conventional cell
Cell: a = 6.509 Å
Y ×4 at 0.5000 0.0000 0.5000
Zn ×8 at 0.7500 0.2500 0.2500
Pd ×4 at 0.0000 0.5000 0.0000
Volume 69.0 Å³ per formula unit, formation energy -196 kJ/mol

---

YbPd2
Space group Immm (No. 71), 6 atoms in the conventional cell
Cell: a = 3.336 Å, b = 4.324 Å, c = 8.244 Å
Yb ×2 at 0.5000 0.0000 0.5000
Pd ×4 at 0.0000 0.0000 0.7742
Volume 59.5 Å³ per formula unit, formation energy -122 kJ/mol

---

Yb3Pd
Space group Pnma (No. 62), 16 atoms in the conventional cell
Cell: a = 7.640 Å, b = 9.480 Å, c = 6.461 Å
Yb ×8 at 0.1750 0.0621 0.8406
Yb ×4 at 0.0345 0.2500 0.3657
Pd ×4 at 0.3790 0.2500 0.5523
Volume 117.0 Å³ per formula unit, formation energy -169 kJ/mol

---

YbPdZn
Space group Pnma (No. 62), 12 atoms in the conventional cell
Cell: a = 6.954 Å, b = 4.251 Å, c = 7.874 Å
Yb ×4 at 0.5220 0.2500 0.8118
Zn ×4 at 0.6544 0.2500 0.4305
Pd ×4 at 0.7241 0.7500 0.6133
Volume 58.2 Å³ per formula unit, formation energy -193 kJ/mol

---

YbPd2Zn
Space group Fm-3m (No. 225), 16 atoms in the conventional cell
Cell: a = 6.468 Å
Yb ×4 at 0.5000 0.5000 0.5000
Zn ×4 at 0.0000 0.0000 0.0000
Pd ×8 at 0.7500 0.2500 0.7500
Volume 67.6 Å³ per formula unit, formation energy -254 kJ/mol

---

Pd3Zn
Space group P6_3/mmc (No. 194), 8 atoms in the conventional cell
Cell: a = 5.452 Å, c = 4.433 Å
Zn ×2 at 0.3333 0.6667 0.7500
Pd ×6 at 0.1680 0.3360 0.2500
Volume 57.1 Å³ per formula unit, formation energy -138 kJ/mol

T3Pd2 (P4/mbm), T = Gd, Dy, Ho and Er (±1.2 kcal/mol per atom)

Gd3Pd2: a 7.781 Å; c 3.958 Å; formation energy -81 kcal/mol. Dy3Pd2: a 7.699 Å; c 3.902 Å; formation energy -86 kcal/mol. Ho3Pd2: a 7.670 Å; c 3.886 Å; formation energy -88 kcal/mol. Er3Pd2: a 7.640 Å; c 3.878 Å; formation energy -89 kcal/mol.

Crystal structures (±5 kJ/mol per atom)

### PdSeS
Space group P2_12_12_1 (No. 19), 12 atoms in the conventional cell
Cell: a = 5.570 Å, b = 5.678 Å, c = 7.723 Å
Pd ×4 at 0.5173 0.9930 0.9999
Se ×4 at 0.3794 0.8865 0.4068
S ×4 at 0.5958 0.1154 0.5835
Volume 61.1 Å³ per formula unit, formation energy -92 kJ/mol

---

### PdTa2S6
Space group C2/m (No. 12), 18 atoms in the conventional cell
Cell: a = 11.776 Å, b = 3.268 Å, c = 9.971 Å, β = 116.17 °
Ta ×4 at 0.1848 0.5000 0.2934
Pd ×2 at 0.0000 0.0000 0.0000
S ×4 at 0.3412 0.0000 0.4615
S ×4 at 0.4892 0.5000 0.7602
S ×4 at 0.2197 0.0000 0.1289
Volume 172.2 Å³ per formula unit, formation energy -826 kJ/mol

---

### Tl2Pd3S2
Space group R-3m (No. 166), 21 atoms in the conventional cell
Cell: a = 5.743 Å, c = 13.954 Å
Tl ×3 at 0.6667 0.3333 0.3333
Tl ×3 at 0.0000 0.0000 0.5000
Pd ×9 at 0.5000 0.0000 0.5000
S ×6 at 0.0000 0.0000 0.2837
Volume 132.8 Å³ per formula unit, formation energy -287 kJ/mol
Same arrangement of atoms: Co3Sn2S2, In2Rh3S2, Rh3Sn2S2, Pd3Pb2S2

---

### PdU2S4
Space group Fdd2 (No. 43), 56 atoms in the conventional cell
Cell: a = 10.654 Å, b = 13.127 Å, c = 8.321 Å
U ×16 at 0.7983 0.9731 0.3546
Pd ×8 at 0.7500 0.7500 0.2529
S ×16 at 0.9715 0.6262 0.8966
S ×16 at 0.5797 0.8616 0.3061
Volume 145.5 Å³ per formula unit, formation energy -1082 kJ/mol

---

### Pd24U7S32
Space group Im-3 (No. 204), 126 atoms in the conventional cell
Cell: a = 13.231 Å
U ×6 at 0.0000 0.5000 0.0000
U ×8 at 0.7500 0.7500 0.7500
Pd ×24 at 0.8726 0.0000 0.2488
Pd ×24 at 0.7489 0.1244 0.5000
S ×48 at 0.8743 0.1241 0.3746
S ×16 at 0.3710 0.6290 0.3710
Volume 1158.2 Å³ per formula unit, formation energy -5304 kJ/mol

---

### PdSb2
Space group Pa-3 (No. 205), 12 atoms in the conventional cell
Cell: a = 6.435 Å
Sb ×8 at 0.3733 0.3733 0.3733
Pd ×4 at 0.0000 0.0000 0.0000
Volume 66.6 Å³ per formula unit, formation energy -122 kJ/mol
Same arrangement of atoms: PtSb2, FeS2, MnTe2, FeTe2

---

### Pd3Sb
Space group Fm-3m (No. 225), 16 atoms in the conventional cell
Cell: a = 6.308 Å
Sb ×4 at 0.5000 0.5000 0.5000
Pd ×8 at 0.7500 0.2500 0.2500
Pd ×4 at 0.0000 0.0000 0.0000
Volume 62.7 Å³ per formula unit, formation energy -180 kJ/mol
Same arrangement of atoms: Tm3V, MgCd3, Rb3Y, Nb3Cr

---

### Pd5Sb2
Space group P6_3cm (No. 185), 42 atoms in the conventional cell
Cell: a = 7.587 Å, c = 13.758 Å
Sb ×4 at 0.6667 0.3333 0.2932
Sb ×6 at 0.3322 0.3322 0.0171
Sb ×2 at 0.0000 0.0000 0.7418
Pd ×6 at 0.6280 0.6280 0.9221
Pd ×6 at 0.6291 0.0000 0.2127
Pd ×4 at 0.3333 0.6667 0.0881
Pd ×6 at 0.7337 0.7337 0.1148
Pd ×6 at 0.3080 0.0000 0.3226
Pd ×2 at 0.0000 0.0000 0.9458
Volume 114.3 Å³ per formula unit, formation energy -362 kJ/mol
Same arrangement of atoms: Ni5Ge2

ZPd3 (Pm-3m), Z = Ce, Pr, Sm, Eu, Tb, Dy, Er and Lu (±0.05 eV/atom)

CePd3: a 4.117 Å; volume per formula unit 69.8 Å³; Z–Pd distance 2.91 Å; formation energy from the elements -0.904 eV/atom. PrPd3: a 4.123 Å; volume per formula unit 70.1 Å³; Z–Pd distance 2.92 Å; formation energy from the elements -0.869 eV/atom. SmPd3: a 4.092 Å; volume per formula unit 68.5 Å³; Z–Pd distance 2.89 Å; formation energy from the elements -0.884 eV/atom. EuPd3: a 4.087 Å; volume per formula unit 68.2 Å³; Z–Pd distance 2.89 Å; formation energy from the elements -0.636 eV/atom. TbPd3: a 4.063 Å; volume per formula unit 67.1 Å³; Z–Pd distance 2.87 Å; formation energy from the elements -0.924 eV/atom. DyPd3: a 4.055 Å; volume per formula unit 66.7 Å³; Z–Pd distance 2.87 Å; formation energy from the elements -0.934 eV/atom. ErPd3: a 4.039 Å; volume per formula unit 65.9 Å³; Z–Pd distance 2.86 Å; formation energy from the elements -0.951 eV/atom. LuPd3: a 4.013 Å; volume per formula unit 64.6 Å³; Z–Pd distance 2.84 Å; formation energy from the elements -0.954 eV/atom.

Crystal structures

### YbPd2Si
Space group Pnma (No. 62), 16 atoms in the conventional cell
Cell: a = 7.241 Å, b = 6.886 Å, c = 5.435 Å
Yb ×4; neighbours 3 Si at 2.91–2.94 Å, 10 Pd at 2.93–3.39 Å, 4 Yb at 3.76–3.84 Å
Si ×4; neighbours 6 Pd at 2.47–2.56 Å, 3 Yb at 2.91–2.94 Å
Pd ×8; neighbours 3 Si at 2.47–2.56 Å, 4 Pd at 2.72–3.01 Å, 5 Yb at 2.93–3.39 Å
Volume 67.8 Å³ per formula unit, formation energy -0.883 eV/atom

### YbPd5Si3
Space group Pnma (No. 62), 36 atoms in the conventional cell
Cell: a = 19.365 Å, b = 3.965 Å, c = 7.203 Å
Yb ×4; neighbours 6 Si at 3.00–3.06 Å, 12 Pd at 3.11–3.78 Å, 2 Yb at 3.97 Å
Si ×4; neighbours 7 Pd at 2.41–2.56 Å, 2 Yb at 3.00 Å
Si ×4; neighbours 7 Pd at 2.38–2.60 Å, 2 Yb at 3.06 Å
Si ×4; neighbours 7 Pd at 2.32–2.71 Å, 2 Yb at 3.05 Å
Pd ×4; neighbours 4 Si at 2.39–2.56 Å, 5 Pd at 2.82–2.89 Å, 3 Yb at 3.11–3.37 Å
Pd ×4; neighbours 4 Si at 2.40–2.57 Å, 5 Pd at 2.68–2.90 Å, 3 Yb at 3.30–3.41 Å
Pd ×4; neighbours 4 Si at 2.38–2.44 Å, 7 Pd at 2.68–3.18 Å, 1 Yb at 3.13 Å
Pd ×4; neighbours 4 Si at 2.32–2.54 Å, 5 Pd at 2.82–3.01 Å, 3 Yb at 3.21–3.27 Å
Pd ×4; neighbours 5 Si at 2.41–2.71 Å, 8 Pd at 2.80–3.18 Å, 2 Yb at 3.49–3.78 Å
Volume 138.3 Å³ per formula unit, formation energy -0.796 eV/atom

### ZrPd3Si3
Space group Cmcm (No. 63), 28 atoms in the conventional cell
Cell: a = 3.803 Å, b = 15.491 Å, c = 7.024 Å
Zr ×4; neighbours 8 Si at 2.77–2.92 Å, 6 Pd at 3.00–3.32 Å, 4 Zr at 3.53–3.80 Å
Si ×8; neighbours 1 Si at 2.34 Å, 3 Pd at 2.39–2.47 Å, 4 Zr at 2.77–2.92 Å
Si ×4; neighbours 8 Pd at 2.47–2.54 Å
Pd ×4; neighbours 4 Si at 2.39–2.47 Å, 6 Pd at 2.86–2.89 Å, 2 Zr at 3.00 Å
Pd ×8; neighbours 5 Si at 2.47–2.54 Å, 6 Pd at 2.78–3.07 Å, 2 Zr at 3.21–3.32 Å
Volume 103.5 Å³ per formula unit, formation energy -0.757 eV/atom

### ZrPdSi
Space group Pnma (No. 62), 12 atoms in the conventional cell
Cell: a = 6.593 Å, b = 3.872 Å, c = 7.573 Å
Zr ×4; neighbours 5 Si at 2.74–2.82 Å, 6 Pd at 2.97–3.12 Å, 6 Zr at 3.36–3.87 Å
Si ×4; neighbours 4 Pd at 2.47–2.56 Å, 5 Zr at 2.74–2.82 Å
Pd ×4; neighbours 4 Si at 2.47–2.56 Å, 2 Pd at 2.86 Å, 6 Zr at 2.97–3.12 Å
Volume 48.3 Å³ per formula unit, formation energy -1.061 eV/atom

### Sm3Pd
Space group Pm-3m (No. 221), 4 atoms in the conventional cell
Cell: a = 4.680 Å
Sm ×3; neighbours 14 Sm at 3.31–4.68 Å, 4 Pd at 3.31 Å
Pd ×1; neighbours 12 Sm at 3.31 Å
Volume 102.5 Å³ per formula unit, formation energy -0.214 eV/atom

### SmPd
Space group Cmcm (No. 63), 8 atoms in the conventional cell
Cell: a = 3.788 Å, b = 10.715 Å, c = 4.495 Å
Sm ×4; neighbours 7 Pd at 2.96–3.05 Å, 10 Sm at 3.72–4.49 Å
Pd ×4; neighbours 2 Pd at 2.90 Å, 7 Sm at 2.96–3.05 Å
Volume 45.6 Å³ per formula unit, formation energy -0.864 eV/atom

Crystal structures (±6 kJ/mol per atom)

### Pd10Te3
Space group Fd-3m (No. 227), 104 atoms in the conventional cell, origin choice 2
Cell: a = 12.365 Å
Te ×8 at 0.6250 0.6250 0.6250; neighbours 10 Pd at 2.50–3.16 Å
Te ×16 at 0.2500 0.5000 0.7500; neighbours 12 Pd at 2.64–3.19 Å
Pd ×32 at 0.9919 0.2581 0.9919; neighbours 4 Te at 2.50–3.19 Å, 6 Pd at 2.67–2.70 Å
Pd ×48 at 0.1250 0.1250 0.8809; neighbours 3 Te at 2.64–3.16 Å, 8 Pd at 2.67–3.09 Å
Volume 236.3 Å³ per formula unit, formation energy -141 kJ/mol

### PdTe
Space group P6_3/mmc (No. 194), 4 atoms in the conventional cell
Cell: a = 4.143 Å, c = 5.650 Å
Te ×2 at 0.3333 0.6667 0.2500; neighbours 6 Pd at 2.78 Å
Pd ×2 at 0.0000 0.0000 0.0000; neighbours 6 Te at 2.78 Å, 2 Pd at 2.82 Å
Volume 42.0 Å³ per formula unit, formation energy -75 kJ/mol

### Pd7Te2
Space group R-3m (No. 166), 81 atoms in the conventional cell
Cell: a = 8.789 Å, c = 21.477 Å
Te ×6 at 0.3333 0.6667 0.7961; neighbours 11 Pd at 2.48–3.27 Å
Te ×3 at 0.3333 0.6667 0.1667; neighbours 12 Pd at 2.64–3.24 Å
Te ×9 at 0.6667 0.8333 0.3333; neighbours 12 Pd at 2.63–3.22 Å
Pd ×18 at 0.6574 0.8287 0.2106; neighbours 3 Te at 2.64–3.14 Å, 8 Pd at 2.69–3.11 Å
Pd ×18 at 0.0141 0.5070 0.3731; neighbours 3 Te at 2.63–3.27 Å, 9 Pd at 2.64–3.15 Å
Pd ×6 at 0.3333 0.6667 0.9118; neighbours 4 Te at 2.48–3.17 Å, 6 Pd at 2.64–2.71 Å
Pd ×18 at 0.6932 0.8466 0.0859; neighbours 4 Te at 2.51–3.24 Å, 7 Pd at 2.69–2.98 Å
Pd ×3 at 0.3333 0.6667 0.6667; neighbours 12 Pd at 2.78–2.98 Å, 2 Te at 2.78 Å
Volume 159.6 Å³ per formula unit, formation energy -127 kJ/mol

### Pd9Te4
Space group P2_1/c (No. 14), 52 atoms in the conventional cell
Cell: a = 7.404 Å, b = 13.868 Å, c = 8.838 Å, β = 92.13 °
Te ×4 at 0.2576 0.0019 0.3549; neighbours 10 Pd at 2.70–3.40 Å
Te ×4 at 0.1983 0.5057 0.3925; neighbours 8 Pd at 2.64–2.98 Å
Te ×4 at 0.4520 0.2617 0.1445; neighbours 10 Pd at 2.58–3.46 Å
Te ×4 at 0.0352 0.7512 0.0644; neighbours 9 Pd at 2.63–2.92 Å
Pd ×4 at 0.2970 0.3206 0.3962; neighbours 4 Te at 2.67–2.69 Å, 7 Pd at 2.77–2.96 Å
Pd ×4 at 0.2232 0.6946 0.3241; neighbours 4 Te at 2.58–2.75 Å, 7 Pd at 2.80–3.01 Å
Pd ×4 at 0.4620 0.0617 0.1138; neighbours 4 Te at 2.64–2.87 Å, 8 Pd at 2.72–3.01 Å
Pd ×4 at 0.3850 0.4501 0.1432; neighbours 4 Te at 2.66–2.77 Å, 8 Pd at 2.75–3.40 Å
Pd ×4 at 0.4737 0.6498 0.1044; neighbours 4 Te at 2.60–3.40 Å, 8 Pd at 2.80–3.19 Å
Pd ×4 at 0.3277 0.8597 0.1364; neighbours 5 Te at 2.69–3.46 Å, 8 Pd at 2.86–3.12 Å
Pd ×4 at 0.1553 0.1680 0.2020; neighbours 4 Te at 2.62–2.92 Å, 7 Pd at 2.83–3.19 Å
Pd ×4 at 0.0043 0.3685 0.1937; neighbours 4 Te at 2.70–2.93 Å, 7 Pd at 2.84–3.09 Å
Pd ×4 at 0.0840 0.5647 0.1062; neighbours 4 Te at 2.63–2.77 Å, 7 Pd at 2.75–3.12 Å
Volume 226.7 Å³ per formula unit, formation energy -466 kJ/mol

### Th3Pd4
Space group R-3 (No. 148), 42 atoms in the conventional cell
Cell: a = 13.701 Å, c = 5.721 Å
Th ×18 at 0.8351 0.5432 0.5715; neighbours 9 Pd at 2.88–3.34 Å, 9 Th at 3.58–4.57 Å
Pd ×3 at 0.6667 0.3333 0.3333; neighbours 2 Pd at 2.86 Å, 6 Th at 2.97 Å
Pd ×3 at 0.0000 0.0000 0.5000; neighbours 2 Pd at 2.86 Å, 6 Th at 3.03 Å
Pd ×18 at 0.9425 0.2211 0.2819; neighbours 7 Th at 2.88–3.34 Å, 3 Pd at 2.91–2.99 Å
Volume 155.0 Å³ per formula unit, formation energy -569 kJ/mol

### Th3Pd5
Space group P-62m (No. 189), 8 atoms in the conventional cell
Cell: a = 7.624 Å, c = 3.329 Å
Th ×3 at 0.7322 0.0000 0.0000; neighbours 8 Pd at 2.82–3.15 Å, 12 Th at 3.33–4.89 Å
Pd ×2 at 0.3333 0.6667 0.0000; neighbours 3 Th at 2.82 Å, 8 Pd at 2.90–3.33 Å
Pd ×3 at 0.3810 0.0000 0.5000; neighbours 6 Pd at 2.90–3.33 Å, 6 Th at 3.07–3.15 Å
Volume 167.6 Å³ per formula unit, formation energy -437 kJ/mol